Crystal structures (calculated, ±0.05 eV/atom)

### Ba10Si69
Space group Pmmm (No. 47), 158 atoms in the conventional cell
Cell: a = 10.261 Å, b = 10.262 Å, c = 30.784 Å
Ba ×2 at 0.5000 0.5000 0.3331
Ba ×2 at 0.0000 0.5000 0.4163
Ba ×2 at 0.0000 0.5000 0.7506
Ba ×2 at 0.0000 0.5000 0.0826
Ba ×4 at 0.7492 0.0000 0.3330
Ba ×2 at 0.7501 0.0000 0.0000
Ba ×4 at 0.5000 0.7496 0.1658
Ba ×2 at 0.5000 0.7492 0.5000
Si ×2 at 0.5000 0.0000 0.4176
Si ×2 at 0.5000 0.0000 0.7516
Si ×2 at 0.5000 0.0000 0.0830
Si ×4 at 0.7516 0.5000 0.1659
Si ×2 at 0.7533 0.5000 0.5000
Si ×4 at 0.0000 0.7533 0.3330
Si ×2 at 0.0000 0.7499 0.0000
Si ×8 at 0.8069 0.6219 0.3330
Si ×4 at 0.8047 0.6206 0.0000
Si ×4 at 0.5000 0.8069 0.3738
Si ×4 at 0.5000 0.8070 0.7076
Si ×4 at 0.5000 0.8046 0.0401
Si ×4 at 0.6220 0.5000 0.4355
Si ×4 at 0.6213 0.5000 0.7692
Si ×4 at 0.6210 0.5000 0.1014
Si ×4 at 0.0000 0.1196 0.3982
Si ×4 at 0.0000 0.1196 0.7322
Si ×4 at 0.0000 0.1206 0.0649
Si ×8 at 0.8799 0.3049 0.1660
Si ×4 at 0.8804 0.3047 0.5000
Si ×4 at 0.6952 0.0000 0.4601
Si ×4 at 0.6950 0.0000 0.7942
Si ×4 at 0.6954 0.0000 0.1258
Si ×8 at 0.6868 0.6867 0.3954
Si ×8 at 0.6867 0.6869 0.7293
Si ×8 at 0.6841 0.6842 0.0612
Si ×8 at 0.8175 0.1826 0.4390
Si ×8 at 0.8174 0.1826 0.7730
Si ×8 at 0.8157 0.1842 0.1048
Volume 1620.7 Å³ per formula unit, formation energy -0.107 eV/atom

---

### BaSi23
Space group Pm-3n (No. 223), 48 atoms in the conventional cell
Cell: a = 10.182 Å
Ba ×2 at 0.5000 0.5000 0.5000
Si ×6 at 0.0000 0.5000 0.7500
Si ×16 at 0.6848 0.3152 0.6848
Si ×24 at 0.6168 0.1900 0.5000
Volume 527.9 Å³ per formula unit, formation energy 0.067 eV/atom

---

### BaSi
Space group C2/m (No. 12), 8 atoms in the conventional cell
Cell: a = 11.887 Å, b = 5.002 Å, c = 4.127 Å, β = 90.20 °
Ba ×4 at 0.1404 0.5000 0.2510
Si ×4 at 0.4409 0.5000 0.2495
Volume 61.3 Å³ per formula unit, formation energy -0.503 eV/atom

---

### Ba5Si3
Space group P4/ncc (No. 130), 32 atoms in the conventional cell, origin choice 2
Cell: a = 8.431 Å, c = 16.347 Å
Ba ×16 at 0.5545 0.4191 0.1089
Ba ×4 at 0.7500 0.7500 0.7209
Si ×8 at 0.3530 0.8530 0.7500
Si ×4 at 0.2500 0.2500 0.9910
Volume 290.5 Å³ per formula unit, formation energy -0.415 eV/atom

---

### Ba3Si4
Space group P4_2/mnm (No. 136), 28 atoms in the conventional cell
Cell: a = 8.468 Å, c = 11.781 Å
Ba ×4 at 0.0000 0.5000 0.7500
Ba ×4 at 0.5000 0.5000 0.8309
Ba ×4 at 0.1643 0.1643 0.0000
Si ×8 at 0.2996 0.2996 0.6462
Si ×8 at 0.1997 0.5988 0.0000
Volume 211.2 Å³ per formula unit, formation energy -0.479 eV/atom

---

### Ba4Si23
Space group Pm-3n (No. 223), 54 atoms in the conventional cell
Cell: a = 10.315 Å
Ba ×2 at 0.5000 0.5000 0.5000
Ba ×6 at 0.7500 0.0000 0.5000
Si ×16 at 0.6852 0.3148 0.6852
Si ×24 at 0.6934 0.0000 0.1208
Si ×6 at 0.5000 0.0000 0.7500
Volume 548.8 Å³ per formula unit, formation energy -0.135 eV/atom

---

### BaSi2
Space group Pnma (No. 62), 24 atoms in the conventional cell
Cell: a = 8.877 Å, b = 6.688 Å, c = 11.468 Å
Ba ×4 at 0.3401 0.7500 0.9051
Ba ×4 at 0.5150 0.7500 0.3076
Si ×8 at 0.3062 0.0709 0.1452
Si ×4 at 0.8027 0.2500 0.5351
Si ×4 at 0.5820 0.2500 0.4094
Volume 85.1 Å³ per formula unit, formation energy -0.417 eV/atom

---

### BaSi2
Space group P-3m1 (No. 164), 3 atoms in the conventional cell
Cell: a = 4.038 Å, c = 5.297 Å
Ba ×1 at 0.0000 0.0000 0.0000
Si ×2 at 0.6667 0.3333 0.5671
Volume 74.8 Å³ per formula unit, formation energy -0.411 eV/atom